Crystal structures of NbH4Se2 (computed, machine-learned potential, ±1.1 kcal/mol)

1) P1, 99.7 Å³ per formula unit, energy above the lowest 0.0 kcal/mol
   Nb: 1 to 5 H at 1.74–2.10 Å, 5 Se at 2.38–2.82 Å
   H: 0 to 2 Nb at 1.74–2.10 Å, 0 to 1 Se at 1.48 Å
   Se: 0 to 1 H at 1.48 Å, 2 to 3 Nb at 2.38–2.82 Å

2) P1, 114.3 Å³ per formula unit, energy above the lowest 5.7 kcal/mol
   Nb: 3 to 4 H at 1.86–2.38 Å, 4 Se at 2.43–2.75 Å, 1 Nb at 2.67 Å
   H: 0 to 1 Se at 1.47 Å, 0 to 2 Nb at 1.86–2.38 Å
   Se: 2 Nb at 2.43–2.75 Å, 0 to 1 H at 1.47 Å


Crystal structures of NbHPO5 (±5 kJ/mol)

A) C2/c, 91.0 Å³ per formula unit, relative energy 0.0 kJ/mol; a = 7.487 Å, b = 7.398 Å, c = 7.471 Å, β = 118.4 °
   Nb: 6 O at 1.99–2.08 Å
   P: 4 O at 1.52 Å
   H: 1 O at 0.97 Å
   O: 0 to 1 H at 0.97 Å, 1 to 2 Nb at 1.99–2.08 Å, 0 to 1 P at 1.52 Å
B) P1, 98.7 Å³ per formula unit, relative energy 576.2 kJ/mol; a = 5.681 Å, b = 6.234 Å, c = 6.758 Å, α = 65.3 °, β = 70.1 °, γ = 68.6 °
   Nb: 6 to 7 O at 1.78–2.34 Å
   P: 1 H at 1.38–1.41 Å, 2 to 3 O at 1.49–1.64 Å
   H: 1 P at 1.38–1.41 Å
   O: 0 to 1 O at 1.47 Å, 0 to 1 P at 1.49–1.64 Å, 1 to 2 Nb at 1.78–2.34 Å
C) P-1, 94.7 Å³ per formula unit, relative energy 13.1 kJ/mol; a = 5.329 Å, b = 5.341 Å, c = 7.582 Å, α = 105.4 °, β = 109.6 °, γ = 98.3 °
   Nb: 6 O at 1.97–2.08 Å
   P: 4 O at 1.52–1.54 Å
   H: 1 O at 0.98 Å
   O: 0 to 1 H at 0.98 Å, 1 to 2 Nb at 1.97–2.08 Å, 0 to 1 P at 1.52–1.54 Å


Crystal structures of NbNO (±7 meV/atom)

1) P-1, 39.8 Å³ per formula unit, relative energy 118 meV/atom; a = 3.969 Å, b = 6.573 Å, c = 6.655 Å, α = 105.2 °, β = 90.6 °, γ = 107.5 °
   Nb: 2 to 3 O at 1.89–2.15 Å, 3 to 4 N at 1.94–2.24 Å
   N: 3 to 4 Nb at 1.94–2.24 Å
   O: 2 to 3 Nb at 1.89–2.15 Å
2) C2/m, 40.1 Å³ per formula unit, relative energy 100 meV/atom; a = 12.976 Å, b = 3.849 Å, c = 6.750 Å, β = 107.8 °
   Nb: 2 to 3 O at 1.88–2.35 Å, 3 to 4 N at 1.87–2.28 Å
   N: 3 to 4 Nb at 1.87–2.28 Å
   O: 2 to 3 Nb at 1.88–2.35 Å
3) I4_1md, 38.9 Å³ per formula unit, relative energy 127 meV/atom; a = 3.921 Å, c = 10.121 Å
   Nb: 3 N at 1.91–2.06 Å, 3 O at 1.97–2.36 Å
   N: 3 Nb at 1.91–2.06 Å
   O: 3 Nb at 1.97–2.36 Å
4) P2_1/c, 31.7 Å³ per formula unit, relative energy 0 meV/atom; a = 4.959 Å, b = 5.018 Å, c = 5.165 Å, β = 99.8 °
   Nb: 3 O at 1.98–2.15 Å, 4 N at 2.04–2.18 Å
   N: 4 Nb at 2.04–2.18 Å
   O: 3 Nb at 1.98–2.15 Å
5) P1, 31.8 Å³ per formula unit, relative energy 26 meV/atom; a = 4.962 Å, b = 5.177 Å, c = 10.045 Å, α = 89.9 °, β = 90.0 °, γ = 80.2 °
   Nb: 3 to 4 O at 1.94–2.23 Å, 3 to 4 N at 1.90–2.29 Å
   N: 3 to 4 Nb at 1.90–2.29 Å
   O: 3 to 4 Nb at 1.94–2.23 Å


Crystal structures of NbNi (±1.3 kJ/mol)

1) P-6m2, 29.0 Å³ per formula unit, energy above the lowest 58.3 kJ/mol; a = 2.791 Å, c = 4.290 Å
   Nb: 6 Ni at 2.68 Å, 6 Nb at 2.79 Å
   Ni: 6 Nb at 2.68 Å, 6 Ni at 2.79 Å

2) R-3m, 28.1 Å³ per formula unit, energy above the lowest 0.0 kJ/mol; a = 4.883 Å, c = 53.055 Å
   Nb: 4 to 9 Nb at 2.59–3.12 Å, 6 to 12 Ni at 2.56–3.03 Å
   Ni: 4 to 6 Ni at 2.41–2.48 Å, 6 to 8 Nb at 2.56–3.03 Å